## Relaxed crystal structures (computed, ±1.2 kcal/mol per atom)

### DyGa3
Space group P6_3/mmc (No. 194), 8 atoms in the conventional cell
Cell: a = 6.198 Å, c = 4.505 Å
Dy ×2; neighbours 12 Ga at 3.00–3.10 Å, 8 Dy at 4.23–4.51 Å
Ga ×6; neighbours 6 Ga at 2.76 Å, 4 Dy at 3.00–3.10 Å
Volume 74.9 Å³ per formula unit, formation energy -58 kcal/mol
Same arrangement of atoms: PrHg3

### TcIrSi2
Space group Fm-3m (No. 225), 16 atoms in the conventional cell
Cell: a = 5.881 Å
Si ×8; neighbours 4 Ir at 2.55 Å, 4 Tc at 2.55 Å
Tc ×4; neighbours 8 Si at 2.55 Å, 6 Ir at 2.94 Å
Ir ×4; neighbours 8 Si at 2.55 Å, 6 Tc at 2.94 Å
Volume 50.8 Å³ per formula unit, formation energy -47 kcal/mol
Same arrangement of atoms: PmNdHg2, MgTmHg2, MgTbHg2, LaPrZn2

### Pr2Ti2S2O5
Space group I4/mmm (No. 139), 22 atoms in the conventional cell
Cell: a = 3.840 Å, c = 22.985 Å
Pr ×4; neighbours 4 O at 2.49 Å, 5 S at 2.85–3.01 Å
Ti ×4; neighbours 5 O at 1.79–1.97 Å, 1 S at 2.88 Å
S ×4; neighbours 5 Pr at 2.85–3.01 Å, 1 Ti at 2.88 Å
O ×8; neighbours 2 Ti at 1.97 Å, 2 Pr at 2.49 Å
O ×2; neighbours 2 Ti at 1.79 Å
Volume 169.4 Å³ per formula unit, formation energy -802 kcal/mol
Same arrangement of atoms: Y2Mn2S2O5, Y2Ti2S2O5, Nd2Ti2S2O5

### LiNdS2
Space group I4_1/amd (No. 141), 16 atoms in the conventional cell
Cell: a = 5.558 Å, c = 11.273 Å
Li ×4; neighbours 6 S at 2.78–2.84 Å
Nd ×4; neighbours 6 S at 2.78–2.79 Å
S ×8; neighbours 3 Li at 2.78–2.84 Å, 3 Nd at 2.78–2.79 Å
Volume 87.1 Å³ per formula unit, formation energy -189 kcal/mol
Same arrangement of atoms: CuGaTe2, MgHfN2, CePrO2, LiInSe2

### NiH26B10O8
Space group C2/c (No. 15), 180 atoms in the conventional cell
Cell: a = 12.602 Å, b = 6.323 Å, c = 18.592 Å, β = 104.18 °
Ni ×4; neighbours 6 O at 2.01–2.10 Å
B ×8; neighbours 1 H at 1.19 Å, 4 B at 1.69 Å
B ×8; neighbours 1 H at 1.19 Å, 5 B at 1.69–1.84 Å
B ×8; neighbours 1 H at 1.20 Å, 5 B at 1.70–1.84 Å
B ×8; neighbours 1 H at 1.20 Å, 5 B at 1.69–1.83 Å
B ×8; neighbours 1 H at 1.20 Å, 5 B at 1.69–1.83 Å
H ×8; neighbours 1 O at 0.97 Å
H ×8; neighbours 1 O at 0.98 Å
H ×8; neighbours 1 O at 0.97 Å
H ×8; neighbours 1 O at 0.98 Å
H ×8; neighbours 1 O at 0.97 Å
H ×8; neighbours 1 O at 0.97 Å
H ×8; neighbours 1 O at 0.97 Å
H ×8; neighbours 1 O at 0.97 Å
H ×8; neighbours 1 B at 1.19 Å
H ×8; neighbours 1 B at 1.19 Å
H ×8; neighbours 1 B at 1.20 Å
H ×8; neighbours 1 B at 1.20 Å
H ×8; neighbours 1 B at 1.20 Å
O ×8; neighbours 2 H at 0.97–0.98 Å, 1 Ni at 2.01 Å
O ×8; neighbours 2 H at 0.97 Å, 1 Ni at 2.06 Å
O ×8; neighbours 2 H at 0.97 Å, 1 Ni at 2.10 Å
O ×8; neighbours 2 H at 0.97 Å
Volume 359.1 Å³ per formula unit, formation energy -645 kcal/mol

### Pa3Br
Space group I4/mmm (No. 139), 8 atoms in the conventional cell
Cell: a = 4.558 Å, c = 9.012 Å
Pa ×4; neighbours 4 Br at 3.20 Å
Pa ×2; neighbours 4 Br at 3.22 Å
Br ×2; neighbours 12 Pa at 3.20–3.22 Å
Volume 93.6 Å³ per formula unit, formation energy 10 kcal/mol

### La3Pt3O11
Space group Pn-3 (No. 201), 68 atoms in the conventional cell
Cell: a = 9.458 Å
La ×4; neighbours 8 O at 2.36–2.55 Å
La ×8; neighbours 9 O at 2.33–2.79 Å
Pt ×12; neighbours 6 O at 1.99–2.02 Å
O ×24; neighbours 2 Pt at 1.99–2.02 Å, 2 La at 2.55–2.67 Å
O ×12; neighbours 2 Pt at 1.99 Å, 2 La at 2.79 Å
O ×8; neighbours 4 La at 2.33–2.36 Å
Volume 211.5 Å³ per formula unit, formation energy -809 kcal/mol
Same arrangement of atoms: Bi3Ir3O11

### Mg4Al3H17O17
Space group P1 (No. 1), 41 atoms in the conventional cell
Cell: a = 2.974 Å, b = 7.102 Å, c = 18.321 Å, α = 97.89 °, β = 94.50 °, γ = 93.88 °
Mg ×1; neighbours 6 O at 2.01–2.13 Å
Mg ×1; neighbours 6 O at 2.03–2.11 Å
Mg ×1; neighbours 6 O at 2.04–2.10 Å
Mg ×1; neighbours 6 O at 2.02–2.08 Å
Al ×1; neighbours 6 O at 1.88–1.99 Å
Al ×1; neighbours 6 O at 1.83–2.12 Å
Al ×1; neighbours 6 O at 1.84–2.05 Å
H ×1; neighbours 1 O at 0.97 Å
H ×1; neighbours 1 O at 0.96 Å
H ×1; neighbours 1 O at 0.95 Å
H ×1; neighbours 1 O at 0.95 Å
H ×1; neighbours 1 O at 0.95 Å
H ×1; neighbours 1 O at 0.95 Å
H ×1; neighbours 1 O at 0.95 Å
H ×1; neighbours 1 O at 0.97 Å
H ×1; neighbours 1 O at 0.96 Å
H ×1; neighbours 1 O at 0.96 Å
H ×1; neighbours 1 O at 0.97 Å
H ×1; neighbours 1 O at 1.03 Å
H ×1; neighbours 1 O at 0.97 Å
H ×1; neighbours 1 O at 0.97 Å
H ×1; neighbours 1 O at 1.00 Å
H ×1; neighbours 1 O at 0.98 Å
H ×1; neighbours 1 O at 1.00 Å
O ×1; neighbours 1 H at 0.97 Å, 2 Al at 1.96–1.99 Å, 1 Mg at 2.13 Å
O ×1; neighbours 1 H at 0.96 Å, 1 Al at 1.88 Å, 2 Mg at 2.06 Å
O ×1; neighbours 1 H at 0.95 Å, 3 Mg at 2.01–2.11 Å
O ×1; neighbours 1 H at 0.95 Å, 3 Mg at 2.03–2.06 Å
O ×1; neighbours 1 H at 0.95 Å, 3 Mg at 2.03–2.10 Å
O ×1; neighbours 1 H at 0.95 Å, 3 Mg at 2.05 Å
O ×1; neighbours 1 H at 0.95 Å, 3 Mg at 2.04–2.07 Å
O ×1; neighbours 1 H at 0.96 Å, 3 Mg at 2.02–2.07 Å
O ×1; neighbours 1 H at 0.96 Å, 1 Al at 1.91 Å, 2 Mg at 2.06 Å
O ×1; neighbours 2 H at 0.97–1.03 Å
O ×1; neighbours 2 Al at 1.83 Å, 1 Mg at 2.08 Å
O ×1; neighbours 1 H at 0.97 Å, 3 Al at 1.89–2.12 Å
O ×1; neighbours 2 H at 0.97–1.00 Å
O ×1; neighbours 3 Al at 1.86 Å
O ×1; neighbours 1 H at 0.98 Å, 3 Al at 1.90–2.05 Å
O ×1; neighbours 2 H at 0.97–1.00 Å
O ×1; neighbours 3 Al at 1.84–1.90 Å
Volume 380.9 Å³ per formula unit, formation energy -1830 kcal/mol

## Relaxed crystal structure (±0.07 eV per atom)

Al4Th8H11
Space group P-42m (No. 111), 69 atoms in the conventional cell
Cell: a = 7.639 Å, c = 18.895 Å
Th ×4 at 0.3356 0.3356 0.7490; neighbours 5 H at 2.24–2.44 Å
Th ×4 at 0.8359 0.8359 0.2477; neighbours 5 H at 2.24–2.43 Å
Th ×4 at 0.8391 0.8391 0.5844; neighbours 7 H at 2.26–2.44 Å
Th ×4 at 0.3388 0.3388 0.0839; neighbours 7 H at 2.25–2.42 Å
Th ×4 at 0.3322 0.3322 0.4169; neighbours 5 H at 2.38 Å
Th ×4 at 0.8335 0.8335 0.9161; neighbours 4 H at 2.37–2.41 Å
Al ×4 at 0.5000 0.0000 0.8324
Al ×4 at 0.5000 0.0000 0.6681
Al ×2 at 0.0000 0.5000 0.5000
Al ×2 at 0.0000 0.5000 0.0000
H ×4 at 0.3712 0.3712 0.8658; neighbours 4 Th at 2.24–2.42 Å
H ×4 at 0.3731 0.3731 0.6217; neighbours 4 Th at 2.39–2.44 Å
H ×4 at 0.3725 0.3725 0.2099; neighbours 4 Th at 2.36–2.41 Å
H ×4 at 0.3707 0.3707 0.9660; neighbours 4 Th at 2.25–2.42 Å
H ×4 at 0.8689 0.8689 0.3650; neighbours 4 Th at 2.24–2.44 Å
H ×4 at 0.8725 0.8725 0.1207; neighbours 4 Th at 2.37–2.43 Å
H ×4 at 0.8729 0.8729 0.7102; neighbours 4 Th at 2.37–2.41 Å
H ×4 at 0.8714 0.8714 0.4661; neighbours 4 Th at 2.26–2.42 Å
H ×1 at 0.5000 0.5000 0.5000; neighbours 4 Th at 2.40 Å
Volume 367.5 Å³ per formula unit, formation energy -11.38 eV per formula unit